# Crystal structures (computed, from a machine-learned potential, ±0.7 kcal/mol per atom)

### MgCoTa2O7
Space group P2_1/c (No. 14), 88 atoms in the conventional cell
Cell: a = 6.809 Å, b = 14.537 Å, c = 11.994 Å, β = 100.89 °
Mg ×4; neighbours 5 O at 2.04–2.07 Å
Mg ×4; neighbours 6 O at 2.01–2.25 Å
Ta ×4; neighbours 4 O at 1.78–1.91 Å
Ta ×4; neighbours 5 O at 1.84–2.03 Å
Ta ×4; neighbours 5 O at 1.83–2.03 Å
Ta ×4; neighbours 4 O at 1.79–1.92 Å
Co ×4; neighbours 5 O at 1.97–2.45 Å
Co ×4; neighbours 5 O at 1.98–2.24 Å
O ×4; neighbours 1 Ta at 1.78 Å, 1 Mg at 2.01 Å
O ×4; neighbours 1 Ta at 1.85 Å, 2 Mg at 2.04 Å
O ×4; neighbours 1 Ta at 1.86 Å, 1 Co at 1.98 Å, 1 Mg at 2.04 Å
O ×4; neighbours 1 Ta at 1.79 Å, 1 Mg at 2.03 Å
O ×4; neighbours 1 Ta at 1.86 Å, 1 Mg at 2.07 Å, 1 Co at 2.24 Å
O ×4; neighbours 1 Ta at 1.85 Å, 2 Co at 1.97–2.15 Å
O ×4; neighbours 1 Ta at 1.86 Å, 1 Co at 1.99 Å, 1 Mg at 2.07 Å
O ×4; neighbours 1 Ta at 1.84 Å, 2 Mg at 2.07–2.13 Å
O ×4; neighbours 2 Ta at 1.92–2.03 Å, 1 Co at 2.45 Å
O ×4; neighbours 2 Ta at 1.90–1.92 Å
O ×4; neighbours 1 Ta at 1.86 Å, 2 Co at 2.01–2.06 Å
O ×4; neighbours 2 Ta at 1.91–2.03 Å, 1 Mg at 2.19 Å
O ×4; neighbours 1 Ta at 1.83 Å, 1 Co at 1.99 Å, 1 Mg at 2.25 Å
O ×4; neighbours 1 Co at 1.99 Å, 2 Ta at 2.00–2.03 Å
Volume 145.7 Å³ per formula unit, formation energy -665 kcal/mol

### MgCo3TeO8
Space group C2/m (No. 12), 26 atoms in the conventional cell
Cell: a = 10.067 Å, b = 5.652 Å, c = 5.939 Å, β = 126.19 °
Mg ×2; neighbours 6 O at 2.10–2.16 Å
Co ×2; neighbours 6 O at 1.88–2.05 Å
Co ×4; neighbours 6 O at 1.90–1.92 Å
Te ×2; neighbours 6 O at 1.94–1.98 Å
O ×8; neighbours 2 Co at 1.92–2.05 Å, 1 Te at 1.94 Å, 1 Mg at 2.16 Å
O ×4; neighbours 2 Co at 1.92 Å, 1 Te at 1.98 Å, 1 Mg at 2.10 Å
O ×4; neighbours 3 Co at 1.88 Å
Volume 136.4 Å³ per formula unit, formation energy -405 kcal/mol